Polymorphs of Sr9Ni7O21 (computed, ±20 kJ/mol)

A) P1, 458.9 Å³ per formula unit, energy above the lowest 0.0 kJ/mol; a = 9.422 Å, b = 9.446 Å, c = 13.070 Å, α = 90.0 °, β = 68.9 °, γ = 60.1 °
   Sr: 9 to 10 O at 2.37–3.19 Å
   Ni: 4 to 6 O at 1.81–2.21 Å
   O: 1 to 2 Ni at 1.81–2.21 Å, 4 Sr at 2.37–3.19 Å

B) R-3c, 457.4 Å³ per formula unit, energy above the lowest 9.7 kJ/mol; a = 9.420 Å, c = 35.715 Å
   Sr: 9 to 10 O at 2.39–2.98 Å
   Ni: 6 O at 1.82–2.17 Å
   O: 2 Ni at 1.82–2.17 Å, 4 Sr at 2.39–2.98 Å


SrX2O4, X = Tb, Dy, Ho, Er, Tm and Lu, space group Pnma (No. 62) (±0.03 eV/atom)

| compound | a (Å) | b (Å) | c (Å) | volume per formula unit (Å³) | X–O distance (Å) | energy of formation (eV/atom) |
| --- | --- | --- | --- | --- | --- | --- |
| SrTb2O4 | 10.025 | 3.435 | 11.934 | 102.7 | 2.22 | -3.640 |
| SrDy2O4 | 10.022 | 3.409 | 11.894 | 101.6 | 2.21 | -3.667 |
| SrHo2O4 | 10.011 | 3.391 | 11.858 | 100.6 | 2.20 | -3.695 |
| SrEr2O4 | 9.998 | 3.374 | 11.822 | 99.7 | 2.20 | -3.717 |
| SrTm2O4 | 9.974 | 3.357 | 11.782 | 98.6 | 2.19 | -3.724 |
| SrLu2O4 | 9.928 | 3.326 | 11.710 | 96.7 | 2.17 | -3.744 |


Reaction energies between solids at 0 K

2 SrO + ZrO2 = Sr2ZrO4   -52 ± 11 kJ/mol
3 ZnF2 + 4 SrF2 = Sr4Zn3F14   22 ± 15 kJ/mol
4 BeO + 3 N2O5 = Be4N6O19   -71 ± 100 kJ/mol
Lu2Se3 + MnSe = Lu2MnSe4   -1 ± 20 kJ/mol
LiF + 2 FeF2 = LiFe2F5   27 ± 6 kJ/mol
GeSe2 + Na2Se = Na2GeSe3   -65 ± 17 kJ/mol
2 SiO2 + Ag2O = Ag2Si2O5   17 ± 14 kJ/mol
EuSe + Pr2Se3 = Pr2EuSe4   -16 ± 20 kJ/mol
2 Tl2O + 5 SiO2 = Tl4Si5O12   -107 ± 30 kJ/mol
Ga2O3 + 3 Y2O3 = 2 Y3GaO6   -50 ± 30 kJ/mol